## Crystal structures of BaMo2TeO9 (calculated, machine-learned potential, ±7 meV/atom)

1) Pca2_1, 183.7 Å³ per formula unit, energy above the lowest 2 meV/atom
   Ba: 11 to 12 O at 2.75–3.63 Å
   Te: 3 O at 1.90 Å
   Mo: 6 O at 1.73–2.29 Å
   O: 1 to 2 Mo at 1.73–2.29 Å, 0 to 1 Te at 1.90 Å, 0 to 3 Ba at 2.75–3.63 Å
2) P2_1, 179.7 Å³ per formula unit, energy above the lowest 0 meV/atom
   Ba: 12 O at 2.72–3.56 Å
   Te: 4 O at 1.86–2.33 Å
   Mo: 6 O at 1.72–2.22 Å
   O: 1 to 2 Mo at 1.72–2.22 Å, 0 to 3 Ba at 2.72–3.56 Å, 0 to 1 Te at 1.86–2.33 Å